Lowest-energy products of mixtures of solids, 0 K (computed)

OsBr4 + PbBr2: no products of lower energy found

SbF3 + SmF3: no products of lower energy found

Ga2Te3 + Tm2Te3: no products of lower energy found

EuBr3 + Li → EuBr2 + LiBr
Formation energies (kJ/mol): EuBr3 -734; Li 0; EuBr2 -699; LiBr -345.
ΔE = 1×(-699) + 1×(-345) − 1×(-734) − 1×(0) = -310 ± 10 kJ/mol

IrI3 + BaI2: no products of lower energy found

LaN + TmN: no products of lower energy found

CF4 + AlF3: no products of lower energy found

14 PdSe2 + 7 Cs2Se → Cs2Se3 + 4 Cs2Pd3Se4 + 2 Cs2PdSe8
Formation energies (kJ/mol): PdSe2 -94.3; Cs2Se -373.9; Cs2Se3 -490.1; Cs2Pd3Se4 -746.7; Cs2PdSe8 -613.3.
ΔE = 1×(-490.1) + 4×(-746.7) + 2×(-613.3) − 14×(-94.3) − 7×(-373.9) ≈ -766 ± 120 kJ/mol

2 SnS + 6 GeS → 3 Ge + GeS2 + 2 SnGeS3
Formation energies (kJ/mol): SnS -102.4; GeS -58.9; Ge 0.0; GeS2 -127.6; SnGeS3 -231.0.
ΔE = 3×(0.0) + 1×(-127.6) + 2×(-231.0) − 2×(-102.4) − 6×(-58.9) ≈ -31 ± 50 kJ/mol

CrTe3 + OsTe2: no products of lower energy found

Tb2Se3 + RuSe2: no products of lower energy found

BeCl2 + In: no products of lower energy found
LuF3 + RuF4: no products of lower energy found
2 EuCl2 + MoCl6 = 2 EuCl3 + MoCl4   -146 ± 9 kJ/mol
NiCl2 + CuCl2: no products of lower energy found
SnBr4 + PaBr5: no products of lower energy found
ZrO2 + Nb: no products of lower energy found
3 PuS2 + 4 Pr = Pu + 4 PrS + 2 PuS   -1086 ± 110 kJ/mol
RbBr + GaBr3 = RbGaBr4   -54 ± 4 kJ/mol